Relaxed crystal structures (computed, ±0.03 eV/atom)

Na4MgCuAs2O8
Space group P-1 (No. 2), 16 atoms in the conventional cell
Cell: a = 5.122 Å, b = 6.576 Å, c = 6.841 Å, α = 80.96 °, β = 89.45 °, γ = 88.55 °
Na ×2; neighbours 5 O at 2.30–2.85 Å
Na ×2; neighbours 4 O at 2.29–2.37 Å
Mg ×1; neighbours 6 O at 2.09–2.18 Å
Cu ×1; neighbours 2 O at 1.94 Å
As ×2; neighbours 4 O at 1.68–1.74 Å
O ×2; neighbours 1 As at 1.71 Å, 1 Mg at 2.12 Å, 3 Na at 2.30–2.83 Å
O ×2; neighbours 1 As at 1.68 Å, 1 Mg at 2.09 Å, 1 Na at 2.34 Å
O ×2; neighbours 1 As at 1.68 Å, 4 Na at 2.33–2.85 Å
O ×2; neighbours 1 As at 1.74 Å, 1 Cu at 1.94 Å, 1 Mg at 2.18 Å, 1 Na at 2.29 Å
Volume 227.5 Å³ per formula unit, formation energy −1.755 eV/atom

MgCuAs2O7
Space group P2_1/c (No. 14), 44 atoms in the conventional cell
Cell: a = 7.083 Å, b = 8.403 Å, c = 9.513 Å, β = 113.36 °
Mg ×4; neighbours 6 O at 2.02–2.21 Å
Cu ×4; neighbours 5 O at 1.93–2.33 Å
As ×4; neighbours 4 O at 1.64–1.73 Å
As ×4; neighbours 4 O at 1.65–1.72 Å
O ×4; neighbours 1 As at 1.67 Å, 1 Cu at 2.00 Å, 1 Mg at 2.09 Å
O ×4; neighbours 1 As at 1.64 Å, 1 Cu at 1.93 Å
O ×4; neighbours 1 As at 1.66 Å, 2 Mg at 2.06–2.11 Å
O ×4; neighbours 2 As at 1.72 Å
O ×4; neighbours 1 As at 1.67 Å, 1 Cu at 1.94 Å, 1 Mg at 2.21 Å
O ×4; neighbours 1 As at 1.68 Å, 1 Cu at 1.98 Å, 1 Mg at 2.07 Å
O ×4; neighbours 1 As at 1.65 Å, 1 Mg at 2.02 Å, 1 Cu at 2.33 Å
Volume 130.0 Å³ per formula unit, formation energy −1.739 eV/atom

Mg3Cu3As4O16
Space group P2_1/c (No. 14), 52 atoms in the conventional cell
Cell: a = 8.470 Å, b = 5.035 Å, c = 15.529 Å, β = 112.09 °
Mg ×4; neighbours 5 O at 1.93–2.17 Å
Mg ×2; neighbours 6 O at 1.98–2.17 Å
Cu ×4; neighbours 5 O at 1.91–2.10 Å
Cu ×2; neighbours 4 O at 1.92–1.95 Å
As ×4; neighbours 4 O at 1.64–1.71 Å
As ×4; neighbours 4 O at 1.63–1.74 Å
O ×4; neighbours 1 As at 1.71 Å, 1 Cu at 1.91 Å, 1 Mg at 2.07 Å
O ×4; neighbours 1 As at 1.67 Å, 1 Cu at 1.94 Å, 1 Mg at 2.06 Å
O ×4; neighbours 1 As at 1.63 Å, 1 Mg at 1.93 Å
O ×4; neighbours 1 As at 1.71 Å, 1 Cu at 2.02 Å, 1 Mg at 2.04 Å
O ×4; neighbours 1 As at 1.69 Å, 1 Cu at 1.92 Å, 1 Mg at 2.17 Å
O ×4; neighbours 1 As at 1.64 Å, 1 Mg at 1.98 Å
O ×4; neighbours 1 As at 1.74 Å, 2 Cu at 1.95–2.08 Å, 1 Mg at 2.17 Å
O ×4; neighbours 1 As at 1.68 Å, 1 Cu at 2.10 Å, 1 Mg at 2.17 Å
Volume 306.8 Å³ per formula unit, formation energy −1.788 eV/atom